# Relaxed crystal structures (computed, ±0.04 eV per atom)

Ba3Fe2TiO8
Space group Ama2 (No. 40), 56 atoms in the conventional cell
Cell: a = 14.014 Å, b = 9.846 Å, c = 5.717 Å
Ba ×8 at 0.4137 0.8379 0.4937; neighbours 11 O at 2.80–3.03 Å
Ba ×4 at 0.2500 0.0014 0.0095; neighbours 10 O at 2.62–3.12 Å
Ti ×4 at 0.5000 0.0000 0.0083; neighbours 6 O at 1.93–2.00 Å
Fe ×8 at 0.6492 0.8347 0.5265; neighbours 5 O at 1.85–2.05 Å
O ×8 at 0.4112 0.3420 0.4843; neighbours 1 Fe at 1.95 Å, 1 Ti at 2.00 Å, 4 Ba at 2.75–3.03 Å
O ×8 at 0.4225 0.0908 0.2407; neighbours 1 Ti at 1.93 Å, 1 Fe at 2.05 Å, 4 Ba at 2.80–2.89 Å
O ×8 at 0.4231 0.0847 0.7576; neighbours 1 Fe at 1.85 Å, 1 Ti at 1.98 Å, 4 Ba at 2.84–2.94 Å
O ×4 at 0.2500 0.0322 0.4655; neighbours 2 Fe at 1.96 Å, 4 Ba at 2.62–3.12 Å
O ×4 at 0.2500 0.2503 0.7251; neighbours 2 Fe at 2.00 Å, 4 Ba at 2.76–2.94 Å
Volume 197.2 Å³ per formula unit, formation energy -38.32 eV per formula unit

---

Ba3Fe2TiO9
Space group P-3m1 (No. 164), 30 atoms in the conventional cell
Cell: a = 5.662 Å, c = 13.814 Å
Ba ×2 at 0.6667 0.3333 0.4054; neighbours 12 O at 2.83–2.95 Å
Ba ×2 at 0.3333 0.6667 0.9107; neighbours 12 O at 2.80–2.85 Å
Ba ×2 at 0.0000 0.0000 0.2455; neighbours 12 O at 2.82–2.87 Å
Ti ×2 at 0.6667 0.3333 0.6512; neighbours 6 O at 1.87–2.06 Å, 1 Fe at 2.68 Å
Fe ×2 at 0.3333 0.6667 0.1550; neighbours 6 O at 1.88 Å, 1 Ti at 2.68 Å
Fe ×1 at 0.0000 0.0000 0.5000; neighbours 6 O at 2.02 Å
Fe ×1 at 0.0000 0.0000 0.0000; neighbours 6 O at 2.03 Å
O ×6 at 0.6639 0.8319 0.4160; neighbours 1 Ti at 1.87 Å, 1 Fe at 2.02 Å, 4 Ba at 2.83–2.95 Å
O ×6 at 0.3433 0.1717 0.9179; neighbours 2 Fe at 1.88–2.03 Å, 4 Ba at 2.82–2.85 Å
O ×6 at 0.0382 0.5191 0.2431; neighbours 1 Fe at 1.89 Å, 1 Ti at 2.06 Å, 4 Ba at 2.80–2.89 Å
Volume 191.8 Å³ per formula unit, formation energy -39.51 eV per formula unit

---

Ba2FeTiO6
Space group Cm (No. 8), 60 atoms in the conventional cell
Cell: a = 9.889 Å, b = 5.634 Å, c = 13.912 Å, β = 90.93 °
Ba ×2 at 0.3316 0.0000 0.5918; neighbours 12 O at 2.77–2.98 Å
Ba ×2 at 0.1690 0.5000 0.4092; neighbours 12 O at 2.79–2.90 Å
Ba ×2 at 0.1659 0.5000 0.0906; neighbours 12 O at 2.82–2.95 Å
Ba ×2 at 0.3282 0.0000 0.8997; neighbours 12 O at 2.69–3.09 Å
Ba ×2 at 0.4944 0.5000 0.7467; neighbours 12 O at 2.76–2.94 Å
Ba ×2 at 0.0042 0.0000 0.2529; neighbours 12 O at 2.80–2.89 Å
Ti ×2 at 0.3352 0.0000 0.1498; neighbours 6 O at 1.86–2.08 Å, 1 Fe at 2.68 Å
Ti ×2 at 0.4933 0.5000 0.5018; neighbours 6 O at 1.78–2.27 Å
Ti ×2 at 0.4961 0.5000 0.9938; neighbours 6 O at 1.87–2.12 Å
Fe ×2 at 0.3367 0.0000 0.3427; neighbours 6 O at 1.81–1.94 Å, 1 Ti at 2.68 Å
Fe ×2 at 0.1570 0.5000 0.6584; neighbours 6 O at 1.86–2.22 Å, 1 Fe at 2.60 Å
Fe ×2 at 0.1559 0.5000 0.8450; neighbours 6 O at 1.97–2.06 Å, 1 Fe at 2.60 Å
O ×4 at 0.0883 0.7455 0.5790; neighbours 1 Fe at 1.89 Å, 1 Ti at 2.01 Å, 4 Ba at 2.80–2.90 Å
O ×2 at 0.3477 0.5000 0.5759; neighbours 1 Ti at 1.78 Å, 1 Fe at 2.22 Å, 4 Ba at 2.76–2.89 Å
O ×4 at 0.4256 0.7506 0.4163; neighbours 1 Fe at 1.94 Å, 1 Ti at 1.96 Å, 4 Ba at 2.79–2.98 Å
O ×2 at 0.1872 0.0000 0.4166; neighbours 1 Fe at 1.81 Å, 1 Ti at 2.27 Å, 4 Ba at 2.81–2.89 Å
O ×4 at 0.4159 0.7489 0.0851; neighbours 2 Ti at 1.86–2.06 Å, 4 Ba at 2.84–3.05 Å
O ×2 at 0.1666 0.0000 0.0879; neighbours 2 Ti at 1.86–2.12 Å, 4 Ba at 2.82–3.09 Å
O ×4 at 0.0805 0.7561 0.9246; neighbours 1 Ti at 1.88 Å, 1 Fe at 1.97 Å, 4 Ba at 2.84–2.94 Å
O ×2 at 0.3355 0.5000 0.9212; neighbours 1 Ti at 1.87 Å, 1 Fe at 2.05 Å, 4 Ba at 2.83–2.91 Å
O ×4 at 0.2338 0.2772 0.7419; neighbours 2 Fe at 1.86–2.06 Å, 4 Ba at 2.79–2.87 Å
O ×2 at 0.0007 0.5000 0.7523; neighbours 2 Fe at 1.99–2.04 Å, 4 Ba at 2.69–2.82 Å
O ×4 at 0.2636 0.2216 0.2577; neighbours 1 Fe at 1.86 Å, 1 Ti at 2.08 Å, 4 Ba at 2.80–2.95 Å
O ×2 at 0.4824 0.0000 0.2558; neighbours 1 Fe at 1.90 Å, 1 Ti at 2.05 Å, 4 Ba at 2.80–2.95 Å
Volume 129.2 Å³ per formula unit, formation energy -28.22 eV per formula unit

---

TlBa2Fe2O7
Space group Pmm2 (No. 25), 12 atoms in the conventional cell
Cell: a = 3.650 Å, b = 13.030 Å, c = 3.657 Å
Ba ×2 at 0.0000 0.2909 0.4999; neighbours 9 O at 2.64–2.84 Å
Tl ×1 at 0.5000 0.5000 0.9388; neighbours 6 O at 2.09–2.88 Å
Fe ×2 at 0.5000 0.1056 0.9999; neighbours 4 O at 1.84 Å
O ×1 at 0.0000 0.5000 0.5471; neighbours 4 Tl at 2.32–2.88 Å, 2 Ba at 2.73 Å
O ×2 at 0.0000 0.1243 0.9998; neighbours 2 Fe at 1.84 Å, 2 Ba at 2.84 Å
O ×2 at 0.5000 0.1239 0.4999; neighbours 2 Fe at 1.84 Å, 2 Ba at 2.84 Å
O ×2 at 0.5000 0.3408 0.0077; neighbours 1 Tl at 2.09 Å, 4 Ba at 2.64–2.68 Å
Volume 173.9 Å³ per formula unit, formation energy -20.31 eV per formula unit

---

TlBa2YFe2O7
Space group Pmm2 (No. 25), 13 atoms in the conventional cell
Cell: a = 3.870 Å, b = 12.923 Å, c = 3.884 Å
Ba ×2 at 0.0000 0.3135 0.9840; neighbours 9 O at 2.57–3.32 Å
Y ×1 at 0.0000 0.0000 0.9747; neighbours 8 O at 2.38 Å
Tl ×1 at 0.5000 0.5000 0.5526; neighbours 4 O at 2.35–2.75 Å
Fe ×2 at 0.5000 0.1460 0.4756; neighbours 5 O at 1.84–2.01 Å
O ×2 at 0.5000 0.2884 0.4724; neighbours 1 Fe at 1.84 Å, 4 Ba at 2.73–2.79 Å, 1 Tl at 2.75 Å
O ×2 at 0.0000 0.1070 0.4740; neighbours 2 Fe at 2.00 Å, 2 Y at 2.38 Å, 2 Ba at 3.28–3.32 Å
O ×2 at 0.5000 0.1075 0.9749; neighbours 2 Fe at 2.00 Å, 2 Y at 2.38 Å, 2 Ba at 3.29 Å
O ×1 at 0.0000 0.5000 0.2105; neighbours 2 Tl at 2.35 Å, 2 Ba at 2.57 Å
Volume 194.2 Å³ per formula unit, formation energy -31.49 eV per formula unit

---

Ba2FeUO6
Space group Fm-3m (No. 225), 40 atoms in the conventional cell
Cell: a = 8.333 Å
Ba ×8 at 0.7500 0.2500 0.7500; neighbours 12 O at 2.95 Å
U ×4 at 0.0000 0.0000 0.0000; neighbours 6 O at 2.13 Å
Fe ×4 at 0.0000 0.5000 0.0000; neighbours 6 O at 2.03 Å
O ×24 at 0.0000 0.0000 0.7440; neighbours 1 Fe at 2.03 Å, 1 U at 2.13 Å, 4 Ba at 2.95 Å
Volume 144.7 Å³ per formula unit, formation energy -30.88 eV per formula unit